## Median bond lengths in relaxed crystals (calculated, machine-learned potential)

bond       neighbours  average length, median (Å)  average length, middle 80% (Å)  crystals  example
Si(IV)–Se  4           2.26                        2.24–2.28                       19        KLaSiSe4
Ge(IV)–Se  4           2.35                        2.33–2.37                       32        BaGa2GeSe6
Sn(IV)–Se  4           2.53                        2.51–2.55                       40        Cs2SnSe3

---

## Mixtures of solids and their lowest-energy products at 0 K

3 SiSe2 + 4 Nd -> 3 Si + 2 Nd2Se3   -400 ± 11 kcal/mol
PF5 + EuF3: no products of lower energy found